Crystal structures (computed, ±5 kJ/mol per atom)

MnCo2Zn
Space group Immm (No. 71), 8 atoms in the conventional cell
Cell: a = 2.953 Å, b = 4.104 Å, c = 8.062 Å
Mn ×2 at 0.0000 0.0000 0.5000; neighbours 8 Co at 2.48–2.89 Å, 4 Zn at 2.53 Å, 2 Mn at 2.95 Å
Zn ×2 at 0.5000 0.5000 0.5000; neighbours 8 Co at 2.51–2.86 Å, 4 Mn at 2.53 Å, 2 Zn at 2.95 Å
Co ×4 at 0.0000 0.5000 0.7523; neighbours 4 Mn at 2.48–2.89 Å, 4 Zn at 2.51–2.86 Å, 6 Co at 2.53–2.95 Å
Volume 48.9 Å³ per formula unit, formation energy -2 kJ/mol

Y4H9NO13
Space group P2_1 (No. 4), 54 atoms in the conventional cell
Cell: a = 3.609 Å, b = 16.336 Å, c = 9.314 Å, β = 100.97 °
Y ×2 at 0.1357 0.4992 0.7677; neighbours 7 O at 2.22–2.37 Å
Y ×2 at 0.3597 0.2094 0.2267; neighbours 9 O at 2.40–2.48 Å
Y ×2 at 0.0237 0.3120 0.5527; neighbours 7 O at 2.24–2.37 Å
Y ×2 at 0.6935 0.3166 0.8995; neighbours 7 O at 2.24–2.39 Å
H ×2 at 0.0840 0.4802 0.4541; neighbours 1 O at 0.96 Å
H ×2 at 0.5809 0.1889 0.6656; neighbours 1 O at 0.97 Å
H ×2 at 0.7219 0.4905 0.0145; neighbours 1 O at 0.97 Å
H ×2 at 0.8460 0.3525 0.2039; neighbours 1 O at 0.96 Å
H ×2 at 0.9669 0.1461 0.4457; neighbours 1 O at 0.96 Å
H ×2 at 0.4244 0.3801 0.3540; neighbours 1 O at 0.97 Å
H ×2 at 0.2211 0.1805 0.9034; neighbours 1 O at 0.96 Å
H ×2 at 0.4546 0.0603 0.4340; neighbours 1 O at 0.97 Å
H ×2 at 0.7489 0.1291 0.0242; neighbours 1 O at 0.96 Å
N ×2 at 0.5667 0.0388 0.7541; neighbours 3 O at 1.24 Å
O ×2 at 0.0310 0.4495 0.5360; neighbours 1 H at 0.96 Å, 2 Y at 2.25–2.27 Å
O ×2 at 0.1320 0.3637 0.7800; neighbours 4 Y at 2.22–2.25 Å
O ×2 at 0.5811 0.2481 0.6740; neighbours 1 H at 0.97 Å, 3 Y at 2.35–2.37 Å
O ×2 at 0.7111 0.4624 0.9223; neighbours 1 H at 0.97 Å, 3 Y at 2.37–2.39 Å
O ×2 at 0.8224 0.3022 0.1494; neighbours 1 H at 0.96 Å, 3 Y at 2.30–2.46 Å
O ×2 at 0.9470 0.1992 0.4012; neighbours 1 H at 0.96 Å, 3 Y at 2.30–2.42 Å
O ×2 at 0.4468 0.3258 0.3961; neighbours 1 H at 0.97 Å, 3 Y at 2.31–2.45 Å
O ×2 at 0.2235 0.2285 0.9639; neighbours 1 H at 0.96 Å, 3 Y at 2.38–2.42 Å
O ×2 at 0.4110 0.0691 0.3296; neighbours 1 H at 0.97 Å, 3 Y at 2.31–2.48 Å
O ×2 at 0.8124 0.1288 0.1292; neighbours 1 H at 0.96 Å, 3 Y at 2.32–2.41 Å
O ×2 at 0.6292 0.0767 0.6440; neighbours 1 N at 1.25 Å
O ×2 at 0.6653 0.9661 0.7747; neighbours 1 N at 1.24 Å
O ×2 at 0.4083 0.0746 0.8449; neighbours 1 N at 1.25 Å
Volume 269.5 Å³ per formula unit, formation energy -5600 kJ/mol

Sr4CaCu4Pb2YBi2O16
Space group P2/c (No. 13), 60 atoms in the conventional cell
Cell: a = 5.366 Å, b = 5.314 Å, c = 30.660 Å, β = 99.65 °
Sr ×4 at 0.6086 0.4605 0.8633; neighbours 9 O at 2.52–2.85 Å
Sr ×4 at 0.8900 0.0414 0.1351; neighbours 9 O at 2.58–2.86 Å
Ca ×2 at 0.5000 0.4612 0.7500; neighbours 8 O at 2.41–2.46 Å
Y ×2 at 0.0000 0.0388 0.2500; neighbours 8 O at 2.36–2.40 Å
Cu ×4 at 0.5516 0.9608 0.8041; neighbours 5 O at 1.89–2.40 Å
Cu ×4 at 0.9450 0.5390 0.1941; neighbours 5 O at 1.91–2.25 Å
Bi ×4 at 0.2868 0.0072 0.0485; neighbours 3 O at 2.09 Å
Pb ×4 at 0.1869 0.4788 0.9519; neighbours 3 O at 2.17–2.30 Å
O ×4 at 0.2926 0.7170 0.7982; neighbours 2 Cu at 1.89–1.91 Å, 1 Y at 2.36 Å, 1 Ca at 2.41 Å, 2 Sr at 2.73–2.75 Å
O ×4 at 0.7058 0.7938 0.2016; neighbours 2 Cu at 1.89–1.91 Å, 1 Y at 2.37 Å, 1 Ca at 2.41 Å, 2 Sr at 2.74 Å
O ×4 at 0.1481 0.4617 0.8802; neighbours 1 Pb at 2.17 Å, 1 Cu at 2.25 Å, 4 Sr at 2.61–2.85 Å
O ×4 at 0.3952 0.0493 0.1168; neighbours 1 Bi at 2.09 Å, 1 Cu at 2.40 Å, 4 Sr at 2.62–2.86 Å
O ×4 at 0.7735 0.6221 0.4439; neighbours 1 Bi at 2.09 Å, 1 Pb at 2.26 Å, 1 Sr at 2.52 Å
O ×4 at 0.9132 0.9006 0.5524; neighbours 1 Bi at 2.09 Å, 1 Pb at 2.30 Å, 1 Sr at 2.58 Å
O ×4 at 0.8027 0.2051 0.8004; neighbours 2 Cu at 1.89–1.91 Å, 1 Y at 2.39 Å, 1 Ca at 2.46 Å, 2 Sr at 2.69 Å
O ×4 at 0.1980 0.2839 0.1998; neighbours 2 Cu at 1.89–1.91 Å, 1 Y at 2.40 Å, 1 Ca at 2.45 Å, 2 Sr at 2.69–2.71 Å
Volume 431.0 Å³ per formula unit, formation energy -5797 kJ/mol

MgFe6O6F6
Space group P1 (No. 1), 19 atoms in the conventional cell
Cell: a = 3.029 Å, b = 6.739 Å, c = 10.770 Å, α = 74.40 °, β = 88.72 °, γ = 88.35 °
Mg ×1 at 0.0405 0.4640 0.4938; neighbours 3 F at 1.89–2.04 Å, 3 O at 1.99–2.13 Å
Fe ×1 at 0.0178 0.0399 0.9988; neighbours 3 O at 1.91–1.93 Å, 3 F at 2.06–2.18 Å
Fe ×1 at 0.0263 0.6733 0.6618; neighbours 3 F at 2.04–2.09 Å, 3 O at 2.11–2.22 Å
Fe ×1 at 0.9493 0.2964 0.2651; neighbours 3 O at 1.86 Å, 1 F at 2.29 Å
Fe ×1 at 0.5267 0.1607 0.7071; neighbours 3 O at 1.88–1.96 Å, 3 F at 2.05–2.17 Å
Fe ×1 at 0.5122 0.8570 0.3463; neighbours 3 O at 1.82–1.94 Å, 3 F at 2.10–2.32 Å
Fe ×1 at 0.5089 0.5018 0.0007; neighbours 3 O at 1.89–1.96 Å, 3 F at 2.09–2.17 Å
O ×1 at 0.5218 0.4600 0.6311; neighbours 3 Fe at 1.96–2.22 Å, 2 Mg at 2.09–2.13 Å
O ×1 at 0.4555 0.1340 0.3233; neighbours 3 Fe at 1.82–1.88 Å
O ×1 at 0.0205 0.1174 0.8145; neighbours 3 Fe at 1.88–1.91 Å
O ×1 at 0.0125 0.7692 0.4588; neighbours 3 Fe at 1.92–2.11 Å, 1 Mg at 1.99 Å
O ×1 at 0.0026 0.4926 0.1069; neighbours 3 Fe at 1.86–1.89 Å
O ×1 at 0.5090 0.2055 0.0163; neighbours 3 Fe at 1.91–1.96 Å
F ×1 at 0.5139 0.8276 0.9906; neighbours 3 Fe at 2.06–2.17 Å
F ×1 at 0.0284 0.1748 0.5635; neighbours 1 Mg at 1.89 Å, 2 Fe at 2.13–2.17 Å
F ×1 at 0.0072 0.8786 0.2038; neighbours 3 Fe at 2.10–2.18 Å
F ×1 at 0.0187 0.5647 0.8604; neighbours 3 Fe at 2.07–2.11 Å
F ×1 at 0.5225 0.8661 0.6879; neighbours 3 Fe at 2.04–2.09 Å
F ×1 at 0.5556 0.5057 0.3648; neighbours 2 Mg at 2.01–2.04 Å, 2 Fe at 2.29–2.32 Å
Volume 211.6 Å³ per formula unit, formation energy -3907 kJ/mol